## Ta2A3Si (P6_3/mmc), A = V, Cr, Co and Ni (computed, machine-learned potential, ±1.2 kcal/mol per atom)

- Ta2V3Si: a 4.973 Å, c 8.265 Å, volume per formula unit 88.5 Å³, formation energy -46 kcal/mol
- Ta2Cr3Si: a 4.854 Å, c 8.086 Å, volume per formula unit 82.5 Å³, formation energy -50 kcal/mol
- Ta2Co3Si: a 4.826 Å, c 7.554 Å, volume per formula unit 76.2 Å³, formation energy -70 kcal/mol
- Ta2Ni3Si: a 4.827 Å, c 7.628 Å, volume per formula unit 77.0 Å³, formation energy -68 kcal/mol

## Ta2ZOs (Fm-3m), Z = Mn, Tc and Re

Ta2MnOs: a 6.234 Å; Z–Ta distance 2.70 Å; formation energy from the elements -27 kcal/mol. Ta2TcOs: a 6.318 Å; Z–Ta distance 2.74 Å; formation energy from the elements -42 kcal/mol. Ta2ReOs: a 6.334 Å; Z–Ta distance 2.74 Å; formation energy from the elements -36 kcal/mol.